## Crystal structures (calculated, machine-learned potential, ±0.05 eV/atom)

NaH10P3N2O10
Space group P2_1/c (No. 14), 104 atoms in the conventional cell
Cell: a = 6.781 Å, b = 11.549 Å, c = 13.569 Å, β = 106.95 °
Na ×4 at 0.6357 0.2960 0.2166; neighbours 6 O at 2.27–2.47 Å
P ×4 at 0.6660 0.0394 0.3488; neighbours 4 O at 1.48–1.61 Å
P ×4 at 0.0900 0.1668 0.6407; neighbours 4 O at 1.48–1.61 Å
P ×4 at 0.7252 0.2462 0.4803; neighbours 4 O at 1.47–1.61 Å
H ×4 at 0.0288 0.1256 0.3343; neighbours 1 N at 1.04 Å
H ×4 at 0.2380 0.1588 0.4327; neighbours 1 N at 1.02 Å
H ×4 at 0.2272 0.1955 0.3102; neighbours 1 N at 1.03 Å
H ×4 at 0.7421 0.5589 0.1532; neighbours 1 N at 1.03 Å
H ×4 at 0.4401 0.1022 0.0679; neighbours 1 N at 1.03 Å
H ×4 at 0.7879 0.5461 0.5015; neighbours 1 N at 1.03 Å
H ×4 at 0.3424 0.9776 0.1047; neighbours 1 N at 1.03 Å
H ×4 at 0.7581 0.6070 0.3849; neighbours 1 N at 1.02 Å
H ×4 at 0.9821 0.9514 0.1821; neighbours 1 O at 0.97 Å
H ×4 at 0.8410 0.0558 0.1588; neighbours 1 O at 0.97 Å
N ×4 at 0.1875 0.1351 0.3574; neighbours 4 H at 1.02–1.04 Å
N ×4 at 0.6892 0.5583 0.4282; neighbours 4 H at 1.02 Å
O ×4 at 0.5393 0.4872 0.1968; neighbours 1 P at 1.48 Å, 1 Na at 2.30 Å
O ×4 at 0.2372 0.6070 0.2183; neighbours 1 P at 1.49 Å, 1 Na at 2.42 Å
O ×4 at 0.8260 0.9422 0.4094; neighbours 2 P at 1.61 Å
O ×4 at 0.3451 0.6153 0.0542; neighbours 2 P at 1.60 Å
O ×4 at 0.7328 0.7580 0.3060; neighbours 1 P at 1.49 Å, 1 Na at 2.47 Å
O ×4 at 0.0541 0.8721 0.3026; neighbours 1 P at 1.48 Å, 1 Na at 2.36 Å
O ×4 at 0.9690 0.2700 0.0352; neighbours 2 P at 1.60 Å
O ×4 at 0.3839 0.7209 0.4439; neighbours 1 P at 1.48 Å, 1 Na at 2.31 Å
O ×4 at 0.7058 0.3206 0.3896; neighbours 1 P at 1.47 Å, 1 Na at 2.27 Å
O ×4 at 0.0751 0.5081 0.3719; neighbours 2 H at 0.97 Å
Volume 254.1 Å³ per formula unit, formation energy −1.555 eV/atom

---

NaH3PNO3
Space group P6_3 (No. 173), 18 atoms in the conventional cell
Cell: a = 5.729 Å, c = 5.964 Å
Na ×2 at 0.0000 0.0000 0.9962; neighbours 6 O at 2.38 Å
P ×2 at 0.3333 0.6667 0.3063; neighbours 3 O at 1.51 Å, 1 N at 1.78 Å
H ×6 at 0.4923 0.6475 0.6651; neighbours 1 N at 1.04 Å
N ×2 at 0.3333 0.6667 0.6042; neighbours 3 H at 1.04 Å, 1 P at 1.78 Å
O ×6 at 0.1514 0.7775 0.2481; neighbours 1 P at 1.51 Å, 2 Na at 2.38 Å
Volume 84.8 Å³ per formula unit, formation energy −1.588 eV/atom

---

Na3H5P3N3O7
Space group C2 (No. 5), 84 atoms in the conventional cell
Cell: a = 9.795 Å, b = 12.173 Å, c = 7.602 Å, β = 104.26 °
Na ×4 at 0.3796 0.8732 0.1165; neighbours 6 O at 2.26–2.59 Å
Na ×2 at 0.5000 0.7302 0.5000; neighbours 6 O at 2.37–2.61 Å
Na ×2 at 0.5000 0.0306 0.5000; neighbours 6 O at 2.35–2.69 Å
Na ×4 at 0.2246 0.0832 0.9306; neighbours 6 O at 2.37–2.98 Å
P ×4 at 0.2711 0.8841 0.6567; neighbours 2 O at 1.49 Å, 2 N at 1.67 Å
P ×4 at 0.6450 0.2542 0.3291; neighbours 2 O at 1.50 Å, 2 N at 1.68 Å
P ×4 at 0.1384 0.9965 0.3071; neighbours 2 O at 1.49 Å, 2 N at 1.67 Å
H ×4 at 0.5229 0.6811 0.1051; neighbours 1 O at 0.98 Å
H ×4 at 0.5098 0.0865 0.1057; neighbours 1 O at 0.98 Å
H ×4 at 0.6248 0.2348 0.6210; neighbours 1 N at 1.02 Å
H ×4 at 0.4628 0.3715 0.2026; neighbours 1 N at 1.02 Å
H ×4 at 0.1165 0.0230 0.5925; neighbours 1 N at 1.02 Å
N ×4 at 0.6921 0.2710 0.5551; neighbours 1 H at 1.02 Å, 2 P at 1.67 Å
N ×4 at 0.5706 0.3726 0.2416; neighbours 1 H at 1.02 Å, 2 P at 1.67 Å
N ×4 at 0.1916 0.9919 0.5342; neighbours 1 H at 1.02 Å, 2 P at 1.68 Å
O ×4 at 0.4213 0.8816 0.6450; neighbours 1 P at 1.49 Å, 3 Na at 2.32–2.37 Å
O ×4 at 0.2363 0.8951 0.8366; neighbours 1 P at 1.50 Å, 2 Na at 2.26–2.41 Å
O ×4 at 0.2757 0.7363 0.2633; neighbours 1 P at 1.50 Å, 3 Na at 2.37–2.47 Å
O ×4 at 0.5319 0.1683 0.2922; neighbours 1 P at 1.50 Å, 1 Na at 2.38 Å
O ×4 at 0.2632 0.0157 0.2310; neighbours 1 P at 1.49 Å, 3 Na at 2.36–2.69 Å
O ×4 at 0.5184 0.5778 0.2652; neighbours 1 P at 1.51 Å, 2 Na at 2.48–2.61 Å
O ×2 at 0.5000 0.7300 0.0000; neighbours 2 H at 0.98 Å, 4 Na at 2.39–2.98 Å
O ×2 at 0.5000 0.0382 0.0000; neighbours 2 H at 0.98 Å, 4 Na at 2.59–2.67 Å
Volume 219.6 Å³ per formula unit, formation energy −1.617 eV/atom

---

NaH24P3N4O14
Space group C2/c (No. 15), 184 atoms in the conventional cell
Cell: a = 11.761 Å, b = 7.145 Å, c = 20.137 Å, β = 105.57 °
Na ×4 at 0.5000 0.5000 0.0000; neighbours 6 O at 2.39–2.42 Å
P ×4 at 0.5000 0.4242 0.7500; neighbours 4 O at 1.49–1.59 Å
P ×8 at 0.4633 0.1739 0.6317; neighbours 4 O at 1.51–1.65 Å
H ×8 at 0.8465 0.2042 0.4010; neighbours 1 O at 0.98 Å
H ×8 at 0.7423 0.0947 0.4170; neighbours 1 O at 0.98 Å
H ×8 at 0.5169 0.1943 0.3948; neighbours 1 O at 0.98 Å
H ×8 at 0.5554 0.3661 0.1363; neighbours 1 O at 0.97 Å
H ×8 at 0.6517 0.0661 0.2996; neighbours 1 N at 1.04 Å
H ×8 at 0.6526 0.2416 0.2448; neighbours 1 N at 1.03 Å
H ×8 at 0.6476 0.0161 0.2170; neighbours 1 N at 1.04 Å
H ×8 at 0.7718 0.0987 0.2705; neighbours 1 N at 1.03 Å
H ×8 at 0.3474 0.8830 0.0016; neighbours 1 N at 1.03 Å
H ×8 at 0.7838 0.1007 0.0569; neighbours 1 N at 1.04 Å
H ×8 at 0.8054 0.4098 0.4594; neighbours 1 N at 1.03 Å
H ×8 at 0.6560 0.0977 0.0801; neighbours 1 N at 1.02 Å
N ×8 at 0.6814 0.1071 0.2578; neighbours 4 H at 1.03 Å
N ×8 at 0.6970 0.0534 0.0440; neighbours 4 H at 1.02–1.04 Å
O ×8 at 0.9234 0.2121 0.1928; neighbours 2 P at 1.59–1.65 Å
O ×8 at 0.9144 0.9684 0.2781; neighbours 1 P at 1.49 Å
O ×8 at 0.4177 0.7120 0.0667; neighbours 1 P at 1.51 Å, 1 Na at 2.39 Å
O ×8 at 0.3990 0.0115 0.1287; neighbours 1 P at 1.52 Å
O ×8 at 0.9041 0.3448 0.3459; neighbours 1 P at 1.51 Å
O ×8 at 0.8182 0.1528 0.4389; neighbours 2 H at 0.98 Å, 1 Na at 2.42 Å
O ×8 at 0.5388 0.2854 0.0959; neighbours 2 H at 0.97 Å, 1 Na at 2.41 Å
Volume 407.5 Å³ per formula unit, formation energy −1.259 eV/atom

---

Na4H10P4N4O11
Space group P-1 (No. 2), 66 atoms in the conventional cell
Cell: a = 8.399 Å, b = 8.470 Å, c = 9.917 Å, α = 83.48 °, β = 75.80 °, γ = 87.99 °
Na ×2 at 0.1641 0.6176 0.0572; neighbours 5 O at 2.24–2.35 Å
Na ×2 at 0.9512 0.6788 0.4134; neighbours 6 O at 2.35–2.56 Å
Na ×2 at 0.4795 0.3835 0.8921; neighbours 5 O at 2.27–2.52 Å
Na ×2 at 0.9048 0.0742 0.3966; neighbours 5 O at 2.28–2.41 Å
P ×2 at 0.2755 0.2661 0.2372; neighbours 2 O at 1.50 Å, 2 N at 1.67–1.68 Å
P ×2 at 0.6361 0.9085 0.2581; neighbours 2 O at 1.50 Å, 2 N at 1.66–1.68 Å
P ×2 at 0.2834 0.9119 0.2444; neighbours 2 O at 1.50 Å, 2 N at 1.67 Å
P ×2 at 0.6170 0.2613 0.2723; neighbours 2 O at 1.50 Å, 2 N at 1.67 Å
H ×2 at 0.9895 0.4242 0.2689; neighbours 1 O at 0.98 Å
H ×2 at 0.8435 0.4963 0.2127; neighbours 1 O at 0.97 Å
H ×2 at 0.6749 0.1166 0.0852; neighbours 1 N at 1.02 Å
H ×2 at 0.3743 0.2100 0.4346; neighbours 1 N at 1.03 Å
H ×2 at 0.8805 0.8101 0.0418; neighbours 1 O at 0.98 Å
H ×2 at 0.0145 0.9000 0.9252; neighbours 1 O at 0.96 Å
H ×2 at 0.3246 0.1092 0.0569; neighbours 1 N at 1.02 Å
H ×2 at 0.7495 0.3877 0.4892; neighbours 1 O at 0.98 Å
H ×2 at 0.4004 0.8483 0.4312; neighbours 1 N at 1.02 Å
H ×2 at 0.7063 0.5167 0.5913; neighbours 1 O at 0.97 Å
N ×2 at 0.4353 0.8891 0.3273; neighbours 1 H at 1.02 Å, 2 P at 1.66 Å
N ×2 at 0.3028 0.0967 0.1632; neighbours 1 H at 1.02 Å, 2 P at 1.67 Å
N ×2 at 0.4126 0.2679 0.3357; neighbours 1 H at 1.03 Å, 2 P at 1.68 Å
N ×2 at 0.6694 0.0989 0.1896; neighbours 1 H at 1.02 Å, 2 P at 1.67 Å
O ×2 at 0.9960 0.8064 0.9909; neighbours 2 H at 0.96–0.98 Å, 1 Na at 2.24 Å
O ×2 at 0.9474 0.5235 0.2302; neighbours 2 H at 0.97 Å, 2 Na at 2.27–2.37 Å
O ×2 at 0.1104 0.2678 0.3388; neighbours 1 P at 1.50 Å, 2 Na at 2.34–2.47 Å
O ×2 at 0.7223 0.8733 0.3740; neighbours 1 P at 1.50 Å, 2 Na at 2.39–2.56 Å
O ×2 at 0.6890 0.2454 0.3972; neighbours 1 P at 1.50 Å, 1 Na at 2.28 Å
O ×2 at 0.1273 0.8986 0.3584; neighbours 1 P at 1.50 Å, 3 Na at 2.33–2.41 Å
O ×2 at 0.7967 0.4552 0.5425; neighbours 2 H at 0.97 Å, 2 Na at 2.39–2.48 Å
O ×2 at 0.6681 0.4003 0.1643; neighbours 1 P at 1.50 Å, 2 Na at 2.27–2.32 Å
O ×2 at 0.6835 0.8158 0.1337; neighbours 1 P at 1.50 Å, 1 Na at 2.29 Å
O ×2 at 0.3192 0.3988 0.1214; neighbours 1 P at 1.50 Å, 3 Na at 2.35–2.52 Å
O ×2 at 0.3085 0.8045 0.1306; neighbours 1 P at 1.50 Å, 2 Na at 2.31–2.33 Å
Volume 339.7 Å³ per formula unit, formation energy −1.545 eV/atom

---

Na3H3PN3S2O8
Space group P2_1/c (No. 14), 80 atoms in the conventional cell
Cell: a = 7.764 Å, b = 9.949 Å, c = 15.133 Å, β = 119.96 °
Na ×4 at 0.7228 0.5656 0.3930; neighbours 6 O at 2.30–2.75 Å
Na ×4 at 0.2841 0.4750 0.3884; neighbours 6 O at 2.33–2.49 Å
Na ×4 at 0.2910 0.4474 0.1581; neighbours 5 O at 2.26–2.44 Å, 1 N at 2.87 Å
P ×4 at 0.5499 0.2844 0.0471; neighbours 2 O at 1.49 Å, 2 N at 1.64–1.74 Å
H ×4 at 0.9998 0.5818 0.1899; neighbours 1 O at 0.97 Å
H ×4 at 0.4509 0.0653 0.4137; neighbours 1 N at 1.04 Å
H ×4 at 0.9567 0.4287 0.1755; neighbours 1 O at 0.98 Å
S ×4 at 0.8893 0.2252 0.0372; neighbours 2 O at 1.45–1.47 Å, 2 N at 1.55–1.62 Å
S ×4 at 0.5539 0.2293 0.3556; neighbours 2 O at 1.44 Å, 2 N at 1.57–1.65 Å
N ×4 at 0.7923 0.2892 0.0955; neighbours 1 S at 1.55 Å, 1 P at 1.64 Å
N ×4 at 0.4513 0.1692 0.4200; neighbours 1 H at 1.04 Å, 1 S at 1.65 Å, 1 P at 1.74 Å
N ×4 at 0.7852 0.2156 0.4222; neighbours 2 S at 1.57–1.62 Å, 1 Na at 2.87 Å
O ×4 at 0.4877 0.3681 0.3312; neighbours 1 S at 1.46 Å, 3 Na at 2.40–2.52 Å
O ×4 at 0.0616 0.4949 0.2138; neighbours 2 H at 0.97 Å, 2 Na at 2.33–2.37 Å
O ×4 at 0.1031 0.2573 0.3499; neighbours 1 Na at 2.49 Å
O ×4 at 0.4763 0.1441 0.0446; neighbours 1 P at 1.50 Å, 3 Na at 2.31–2.39 Å
O ×4 at 0.0954 0.2660 0.0838; neighbours 1 S at 1.45 Å, 2 Na at 2.26–2.37 Å
O ×4 at 0.4882 0.3935 0.0927; neighbours 1 P at 1.49 Å, 1 Na at 2.26 Å
O ×4 at 0.8740 0.0779 0.0331; neighbours 1 S at 1.47 Å, 3 Na at 2.33–2.75 Å
O ×4 at 0.4907 0.1417 0.2690; neighbours 1 S at 1.44 Å, 2 Na at 2.30–2.44 Å
Volume 253.2 Å³ per formula unit, formation energy −1.139 eV/atom

---

Na2RuH5N5O12
Space group C2/m (No. 12), 100 atoms in the conventional cell
Cell: a = 12.481 Å, b = 14.301 Å, c = 7.478 Å, β = 121.61 °
Na ×4 at 0.2500 0.7500 0.0000; neighbours 10 O at 2.40–3.04 Å
Na ×4 at 0.5000 0.3924 0.0000; neighbours 6 O at 2.32–2.41 Å
H ×4 at 0.0407 0.0000 0.3622; neighbours 1 O at 0.97 Å
H ×8 at 0.5128 0.2899 0.6841; neighbours 1 O at 0.96 Å
H ×8 at 0.4569 0.2202 0.7692; neighbours 1 O at 0.97 Å
Ru ×4 at 0.2665 0.0000 0.5050; neighbours 5 N at 1.76–2.09 Å, 1 O at 1.95 Å
N ×4 at 0.4290 0.0000 0.6936; neighbours 1 O at 1.14 Å, 1 Ru at 1.76 Å
N ×8 at 0.2328 0.8977 0.6693; neighbours 2 O at 1.23 Å, 1 Ru at 2.09 Å
N ×8 at 0.2875 0.8949 0.3315; neighbours 2 O at 1.23 Å, 1 Ru at 2.09 Å
O ×4 at 0.0872 0.0000 0.2915; neighbours 1 H at 0.97 Å, 1 Ru at 1.95 Å, 2 Na at 2.41 Å
O ×4 at 0.5338 0.0000 0.8180; neighbours 1 N at 1.14 Å
O ×8 at 0.1275 0.8918 0.6439; neighbours 1 N at 1.23 Å, 1 Na at 3.04 Å
O ×8 at 0.3185 0.8449 0.7947; neighbours 1 N at 1.24 Å, 1 Na at 2.51 Å
O ×8 at 0.2190 0.8921 0.1374; neighbours 1 N at 1.24 Å, 2 Na at 2.36–2.40 Å
O ×8 at 0.3695 0.8354 0.4246; neighbours 1 N at 1.23 Å, 1 Na at 2.97 Å
O ×8 at 0.5166 0.2708 0.8108; neighbours 2 H at 0.96 Å, 2 Na at 2.32–2.50 Å
Volume 284.2 Å³ per formula unit, formation energy −0.776 eV/atom

---

Na2RuH5N5O12
Space group C2/m (No. 12), 100 atoms in the conventional cell
Cell: a = 12.464 Å, b = 14.502 Å, c = 7.480 Å, β = 116.48 °
Na ×4 at 0.7500 0.7500 0.5000; neighbours 8 O at 2.39–2.74 Å
Na ×4 at 0.0000 0.1323 0.0000; neighbours 6 O at 2.44–2.52 Å
H ×4 at 0.5927 0.5000 0.8029; neighbours 1 O at 0.97 Å
H ×8 at 0.9919 0.1799 0.3364; neighbours 1 H at 0.74 Å
H ×8 at 0.9872 0.7742 0.2889; neighbours 1 H at 0.74 Å
Ru ×4 at 0.7874 0.5000 0.0946; neighbours 5 N at 1.77–2.12 Å, 1 O at 1.95 Å
N ×4 at 0.9458 0.5000 0.2185; neighbours 1 O at 1.14 Å, 1 Ru at 1.77 Å
N ×8 at 0.7839 0.6030 0.8916; neighbours 2 O at 1.20–1.34 Å, 1 Ru at 2.12 Å
N ×8 at 0.7750 0.5951 0.2885; neighbours 2 O at 1.23 Å, 1 Ru at 2.06 Å
O ×4 at 0.6129 0.5000 0.9437; neighbours 1 H at 0.97 Å, 1 Ru at 1.95 Å, 2 Na at 2.52 Å
O ×4 at 0.9524 0.5000 0.7166; neighbours 1 N at 1.14 Å
O ×8 at 0.7137 0.6124 0.7190; neighbours 1 N at 1.20 Å, 1 Na at 2.74 Å
O ×8 at 0.8697 0.6672 0.9772; neighbours 1 N at 1.34 Å, 1 O at 1.36 Å
O ×8 at 0.6817 0.6011 0.3065; neighbours 1 N at 1.23 Å, 2 Na at 2.44–2.53 Å
O ×8 at 0.8633 0.6421 0.3922; neighbours 1 N at 1.23 Å, 1 Na at 2.47 Å
O ×8 at 0.8632 0.2618 0.8545; neighbours 1 O at 1.36 Å, 2 Na at 2.39–2.44 Å
Volume 302.5 Å³ per formula unit, formation energy −0.386 eV/atom